Relaxed crystal structures (calculated, machine-learned potential, ±0.7 kcal/mol per atom)

SmClF
Space group P4/nmm (No. 129), 6 atoms in the conventional cell, origin choice 2
Cell: a = 4.099 Å, c = 6.934 Å
Sm ×2 at 0.2500 0.2500 0.2061; neighbours 4 F at 2.50 Å, 5 Cl at 3.04–3.08 Å
Cl ×2 at 0.2500 0.2500 0.6453; neighbours 5 Sm at 3.04–3.08 Å
F ×2 at 0.7500 0.2500 0.0000; neighbours 4 Sm at 2.50 Å
Volume 58.2 Å³ per formula unit, formation energy -241 kcal/mol

---

SnClF
Space group C2/m (No. 12), 12 atoms in the conventional cell
Cell: a = 5.805 Å, b = 5.887 Å, c = 7.378 Å, β = 90.30 °
Sn ×4 at 0.6683 0.0000 0.2953; neighbours 2 F at 2.21 Å, 4 Cl at 2.60–3.38 Å
Cl ×4 at 0.2546 0.0000 0.1584; neighbours 4 Sn at 2.60–3.38 Å
F ×4 at 0.5000 0.2177 0.5000; neighbours 2 Sn at 2.21 Å
Volume 63.0 Å³ per formula unit, formation energy -122 kcal/mol

---

SnClF
Space group Pnma (No. 62), 12 atoms in the conventional cell
Cell: a = 6.066 Å, b = 4.318 Å, c = 10.069 Å
Sn ×4 at 0.7885 0.2500 0.4125; neighbours 3 F at 2.21–2.35 Å, 3 Cl at 2.51–3.25 Å
Cl ×4 at 0.6043 0.2500 0.6360; neighbours 3 Sn at 2.51–3.25 Å
F ×4 at 0.6033 0.2500 0.9778; neighbours 3 Sn at 2.21–2.35 Å
Volume 65.9 Å³ per formula unit, formation energy -123 kcal/mol

---

Sn2ClF3
Space group P2_13 (No. 198), 24 atoms in the conventional cell
Cell: a = 7.723 Å
Sn ×4 at 0.5999 0.4001 0.9001; neighbours 3 F at 2.11 Å, 3 Cl at 3.23 Å
Sn ×4 at 0.0704 0.5704 0.9296; neighbours 3 F at 2.16 Å, 3 Cl at 3.10 Å
Cl ×4 at 0.7597 0.7597 0.7597; neighbours 6 Sn at 3.10–3.23 Å
F ×12 at 0.8713 0.3826 0.8732; neighbours 2 Sn at 2.11–2.16 Å
Volume 115.2 Å³ per formula unit, formation energy -289 kcal/mol

---

Sr2Cl2F
Space group Immm (No. 71), 10 atoms in the conventional cell
Cell: a = 3.889 Å, b = 4.081 Å, c = 15.077 Å
Sr ×4 at 0.5000 0.0000 0.1116; neighbours 2 F at 2.57 Å, 5 Cl at 3.01–3.12 Å
Cl ×4 at 0.5000 0.0000 0.3182; neighbours 5 Sr at 3.01–3.12 Å
F ×2 at 0.0000 0.0000 0.0000; neighbours 4 Sr at 2.57 Å
Volume 119.7 Å³ per formula unit, formation energy -317 kcal/mol

---

TaCl4F
Space group I-4 (No. 82), 48 atoms in the conventional cell
Cell: a = 12.460 Å, c = 7.923 Å
Ta ×8 at 0.2726 0.4517 0.0299; neighbours 2 F at 2.07 Å, 4 Cl at 2.24–2.30 Å
Cl ×8 at 0.2680 0.4623 0.7404; neighbours 1 Ta at 2.30 Å
Cl ×8 at 0.8093 0.7085 0.0454; neighbours 1 Ta at 2.24 Å
Cl ×8 at 0.9404 0.6295 0.4318; neighbours 1 Ta at 2.25 Å
Cl ×8 at 0.6720 0.5434 0.3065; neighbours 1 Ta at 2.30 Å
F ×8 at 0.0824 0.1254 0.4914; neighbours 2 Ta at 2.07 Å
Volume 153.8 Å³ per formula unit, formation energy -260 kcal/mol

---

Yb2Cl2F
Space group R3m (No. 160), 15 atoms in the conventional cell
Cell: a = 4.012 Å, c = 27.297 Å
Yb ×3 at 0.6667 0.3333 0.5802; neighbours 3 F at 2.46 Å, 3 Cl at 2.74 Å
Yb ×3 at 0.3333 0.6667 0.3633; neighbours 1 F at 2.34 Å, 3 Cl at 2.78 Å
Cl ×3 at 0.6667 0.3333 0.4195; neighbours 3 Yb at 2.78 Å
Cl ×3 at 0.3333 0.6667 0.5268; neighbours 3 Yb at 2.74 Å
F ×3 at 0.0000 0.0000 0.6108; neighbours 4 Yb at 2.34–2.46 Å
Volume 126.9 Å³ per formula unit, formation energy -301 kcal/mol

---

YbClF
Space group P4/nmm (No. 129), 6 atoms in the conventional cell, origin choice 2
Cell: a = 3.913 Å, c = 6.782 Å
Yb ×2 at 0.7500 0.7500 0.7967; neighbours 4 F at 2.39 Å, 5 Cl at 2.96–2.98 Å
Cl ×2 at 0.7500 0.7500 0.3567; neighbours 5 Yb at 2.96–2.98 Å
F ×2 at 0.2500 0.7500 0.0000; neighbours 4 Yb at 2.39 Å
Volume 51.9 Å³ per formula unit, formation energy -237 kcal/mol